## Crystal structure (computed, machine-learned potential, ±0.03 eV per atom)

BaSrEuBiO6
Space group F-43m (No. 216), 40 atoms in the conventional cell
Cell: a = 8.577 Å
Ba ×4 at 0.0000 0.0000 0.0000; neighbours 12 O at 3.03 Å
Sr ×4 at 0.5000 0.5000 0.5000; neighbours 12 O at 3.03 Å
Eu ×4 at 0.2500 0.7500 0.2500; neighbours 6 O at 2.23 Å
Bi ×4 at 0.2500 0.7500 0.7500; neighbours 6 O at 2.06 Å
O ×24 at 0.9904 0.7500 0.2500; neighbours 1 Bi at 2.06 Å, 1 Eu at 2.23 Å, 2 Sr at 3.03 Å, 2 Ba at 3.03 Å
Volume 157.7 Å³ per formula unit, formation energy -25.25 eV per formula unit